LHO2, L = Al, Ga and In, space group Pmn2_1 (No. 31) (calculated, ±5 kJ/mol per atom)

compound: AlHO2, GaHO2, InHO2
a (Å): 2.823, 2.947, 3.269
b (Å): 4.224, 4.334, 4.582
c (Å): 4.697, 4.879, 5.258
volume per formula unit (Å³): 28.0, 31.2, 39.4
L–O distance (Å): 1.85, 1.92, 2.11
formation energy (kJ/mol): -1007, -714, -634